Median bond lengths in relaxed crystals (computed)

| bond | neighbours | average length, median (Å) | average length, middle 80% (Å) | crystals | example |
| --- | --- | --- | --- | --- | --- |
| Mg(II)–Se | 4 | 2.56 | 2.54–2.73 | 12 | MgLu2Se4 |
| Mg(II)–Se | 6 | 2.72 | 2.65–2.77 | 7 | MgSe |


Os–S: neighbours 6; average length, median 2.38 Å; average length, middle 80% 2.30–2.42 Å; crystals 5; example OsS6Cl24.